Crystal structures (calculated, ±0.05 eV/atom)

### Ag2BiO3
Space group Pc (No. 7), 24 atoms in the conventional cell
Cell: a = 5.927 Å, b = 6.275 Å, c = 11.033 Å, β = 119.49 °
Ag ×2 at 0.2216 0.7331 0.4809; neighbours 2 O at 2.08 Å
Ag ×2 at 0.2402 0.0009 0.2531; neighbours 3 O at 2.21–2.27 Å
Ag ×2 at 0.2785 0.5012 0.7417; neighbours 3 O at 2.19–2.30 Å
Ag ×2 at 0.7498 0.7358 0.5045; neighbours 3 O at 2.19–2.62 Å
Bi ×2 at 0.6014 0.7661 0.1075; neighbours 6 O at 2.26–2.40 Å
Bi ×2 at 0.9002 0.2451 0.3982; neighbours 6 O at 2.06–2.16 Å
O ×2 at 0.8487 0.0582 0.2320; neighbours 2 Bi at 2.07–2.33 Å, 2 Ag at 2.24–2.62 Å
O ×2 at 0.8932 0.5901 0.0687; neighbours 2 Bi at 2.16–2.26 Å, 2 Ag at 2.19–2.21 Å
O ×2 at 0.6276 0.0651 0.4339; neighbours 2 Bi at 2.16–2.26 Å, 2 Ag at 2.20 Å
O ×2 at 0.6718 0.4865 0.2711; neighbours 2 Bi at 2.06–2.40 Å, 1 Ag at 2.19 Å
O ×2 at 0.2069 0.9554 0.0407; neighbours 2 Ag at 2.08–2.27 Å, 2 Bi at 2.13–2.39 Å
O ×2 at 0.2444 0.4138 0.4347; neighbours 2 Ag at 2.09–2.30 Å, 2 Bi at 2.15–2.33 Å
Volume 89.3 Å³ per formula unit, formation energy -0.591 eV/atom

### Ag4MgCo4O8
Space group Cm (No. 8), 34 atoms in the conventional cell
Cell: a = 5.027 Å, b = 2.903 Å, c = 26.130 Å, β = 90.11 °
Mg ×2 at 0.0016 0.0000 0.1896; neighbours 3 O at 1.95 Å
Co ×2 at 0.3333 0.0000 0.8623; neighbours 6 O at 1.92 Å
Co ×2 at 0.6659 0.0000 0.0932; neighbours 6 O at 1.92–2.27 Å
Co ×2 at 0.6669 0.0000 0.4000; neighbours 6 O at 1.92 Å
Co ×2 at 0.3324 0.0000 0.6312; neighbours 6 O at 1.92 Å
Ag ×2 at 0.9995 0.0000 0.9779; neighbours 2 O at 2.07 Å
Ag ×2 at 0.9996 0.0000 0.5155; neighbours 2 O at 2.07 Å
Ag ×2 at 0.6663 0.0000 0.7467; neighbours 2 O at 2.08 Å
Ag ×2 at 0.3360 0.0000 0.2801; neighbours 1 O at 2.20 Å
O ×2 at 0.0003 0.0000 0.8982; neighbours 3 Co at 1.92 Å, 1 Ag at 2.08 Å
O ×2 at 0.9988 0.0000 0.0572; neighbours 3 Co at 1.92 Å, 1 Ag at 2.07 Å
O ×2 at 0.0006 0.0000 0.4361; neighbours 3 Co at 1.92 Å, 1 Ag at 2.07 Å
O ×2 at 0.9987 0.0000 0.5953; neighbours 3 Co at 1.92 Å, 1 Ag at 2.09 Å
O ×2 at 0.6663 0.0000 0.8264; neighbours 3 Co at 1.92 Å, 1 Ag at 2.08 Å
O ×2 at 0.3346 0.0000 0.1516; neighbours 3 Mg at 1.95 Å, 3 Co at 2.26 Å
O ×2 at 0.3332 0.0000 0.3643; neighbours 3 Co at 1.92 Å, 1 Ag at 2.20 Å
O ×2 at 0.6661 0.0000 0.6671; neighbours 3 Co at 1.92 Å, 1 Ag at 2.08 Å
Volume 190.6 Å³ per formula unit, formation energy -1.023 eV/atom

### NiC2N6S2
Space group C2/m (No. 12), 22 atoms in the conventional cell
Cell: a = 7.980 Å, b = 6.643 Å, c = 5.963 Å, β = 106.29 °
Ni ×2 at 0.5000 0.5000 0.0000; neighbours 6 N at 2.05–2.15 Å
C ×4 at 0.1986 0.0000 0.5457; neighbours 1 N at 1.16 Å, 1 S at 1.73 Å
S ×4 at 0.2871 0.0000 0.8464; neighbours 2 N at 1.62 Å, 1 C at 1.73 Å
N ×8 at 0.6850 0.3047 0.9059; neighbours 1 N at 1.49 Å, 1 S at 1.62 Å, 1 Ni at 2.15 Å
N ×4 at 0.1439 0.0000 0.3444; neighbours 1 C at 1.16 Å, 1 Ni at 2.05 Å
Volume 151.7 Å³ per formula unit, formation energy 0.996 eV/atom

### TiB6O6
Space group P-1 (No. 2), 13 atoms in the conventional cell
Cell: a = 4.454 Å, b = 4.769 Å, c = 6.356 Å, α = 73.24 °, β = 83.09 °, γ = 87.29 °
Ti ×1 at 0.0000 0.0000 0.0000; neighbours 4 O at 2.11–2.17 Å
B ×2 at 0.3405 0.6525 0.2142; neighbours 2 O at 1.39–1.46 Å
B ×2 at 0.1533 0.5303 0.9091; neighbours 2 O at 1.40 Å, 1 B at 1.66 Å
B ×2 at 0.4717 0.8395 0.5997; neighbours 2 O at 1.37–1.41 Å, 1 B at 1.69 Å
O ×2 at 0.3215 0.3860 0.3765; neighbours 2 B at 1.37–1.39 Å
O ×2 at 0.2062 0.8008 0.7492; neighbours 2 B at 1.40 Å, 1 Ti at 2.17 Å
O ×2 at 0.3594 0.2979 0.9081; neighbours 2 B at 1.41–1.46 Å, 1 Ti at 2.11 Å
Volume 128.3 Å³ per formula unit, formation energy -1.670 eV/atom

### ErRh2Tl
Space group Fm-3m (No. 225), 16 atoms in the conventional cell
Cell: a = 6.565 Å
Er ×4 at 0.0000 0.5000 0.0000; neighbours 8 Rh at 2.84 Å, 6 Tl at 3.28 Å, 12 Er at 4.64 Å
Tl ×4 at 0.5000 0.5000 0.0000; neighbours 8 Rh at 2.84 Å, 6 Er at 3.28 Å
Rh ×8 at 0.2500 0.2500 0.2500; neighbours 4 Tl at 2.84 Å, 4 Er at 2.84 Å, 6 Rh at 3.28 Å
Volume 70.7 Å³ per formula unit, formation energy -0.652 eV/atom

### Ta2NbTeI7
Space group Cm (No. 8), 44 atoms in the conventional cell
Cell: a = 13.145 Å, b = 7.586 Å, c = 13.802 Å, β = 90.13 °
Ta ×2 at 0.3686 0.5000 0.7497; neighbours 1 Te at 2.71 Å, 5 I at 2.73–3.02 Å
Ta ×4 at 0.0661 0.1974 0.7497; neighbours 1 Te at 2.71 Å, 5 I at 2.73–3.02 Å
Ta ×2 at 0.1326 0.0000 0.2510; neighbours 1 Te at 2.70 Å, 5 I at 2.73–3.01 Å
Nb ×4 at 0.4334 0.3013 0.2500; neighbours 1 Te at 2.71 Å, 5 I at 2.74–3.01 Å
Te ×2 at 0.0006 0.0000 0.9005; neighbours 3 Ta at 2.71 Å
Te ×2 at 0.0007 0.0000 0.4002; neighbours 1 Ta at 2.70 Å, 2 Nb at 2.71 Å
I ×2 at 0.4986 0.0000 0.8603; neighbours 2 Ta at 2.90 Å
I ×4 at 0.2515 0.7529 0.8602; neighbours 2 Ta at 2.90 Å
I ×2 at 0.0009 0.5000 0.3632; neighbours 2 Nb at 2.91 Å
I ×4 at 0.2477 0.7469 0.3616; neighbours 1 Ta at 2.88 Å, 1 Nb at 2.91 Å
I ×2 at 0.3301 0.5000 0.1169; neighbours 2 Nb at 2.74 Å
I ×4 at 0.0855 0.2539 0.1183; neighbours 1 Ta at 2.73 Å, 1 Nb at 2.74 Å
I ×2 at 0.1698 0.0000 0.6173; neighbours 2 Ta at 2.73 Å
I ×4 at 0.4152 0.2457 0.6171; neighbours 2 Ta at 2.73 Å
I ×2 at 0.3325 0.0000 0.1451; neighbours 1 Ta at 3.01 Å, 2 Nb at 3.01 Å
I ×2 at 0.1667 0.5000 0.6449; neighbours 3 Ta at 3.02 Å
Volume 344.1 Å³ per formula unit, formation energy -0.607 eV/atom